# Relaxed crystal structure (calculated, from a machine-learned potential, ±1.2 kcal/mol per atom)

### Lu2RhB6
Space group Pbam (No. 55), 36 atoms in the conventional cell
Cell: a = 9.026 Å, b = 11.364 Å, c = 3.552 Å
Lu ×4 at 0.8216 0.9142 0.0000
Lu ×4 at 0.9441 0.6267 0.0000
B ×4 at 0.6065 0.9710 0.5000
B ×4 at 0.6325 0.8171 0.5000
B ×4 at 0.5533 0.5654 0.5000
B ×4 at 0.9814 0.7874 0.5000
B ×4 at 0.7494 0.5788 0.5000
B ×4 at 0.7935 0.7363 0.5000
Rh ×4 at 0.6392 0.6794 0.0000
Volume 91.1 Å³ per formula unit, formation energy -151 kcal/mol